Relaxed crystal structures (calculated, ±5 kJ/mol per atom)

Tm
Space group P6_3/mmc (No. 194), 2 atoms in the conventional cell
Cell: a = 3.508 Å, c = 5.570 Å
Tm ×2 at 0.3333 0.6667 0.2500
Volume 29.7 Å³ per formula unit, formation energy 0 kJ/mol

---

Rb3PdH5
Space group P4/mbm (No. 127), 18 atoms in the conventional cell
Cell: a = 7.630 Å, c = 5.954 Å
Rb ×2 at 0.0000 0.0000 0.0000
Rb ×4 at 0.6847 0.1847 0.5000
H ×2 at 0.0000 0.0000 0.5000
H ×8 at 0.1092 0.6092 0.8074
Pd ×2 at 0.0000 0.5000 0.0000
Volume 173.3 Å³ per formula unit, formation energy -247 kJ/mol

---

Li4Co2MnO7
Space group Cm (No. 8), 56 atoms in the conventional cell
Cell: a = 28.834 Å, b = 2.819 Å, c = 5.724 Å, β = 96.84 °
Li ×2 at 0.0702 0.5000 0.7915
Li ×2 at 0.2094 0.5000 0.3714
Li ×2 at 0.3603 0.5000 0.9266
Li ×2 at 0.1418 0.0000 0.0757
Li ×2 at 0.2854 0.0000 0.6412
Li ×2 at 0.4288 0.0000 0.2178
Li ×2 at 0.0056 0.0000 0.4953
Li ×2 at 0.0717 0.5000 0.2760
Mn ×2 at 0.0003 0.0000 0.0032
Mn ×2 at 0.2868 0.0000 0.1433
Co ×2 at 0.1341 0.0000 0.5578
Co ×2 at 0.4271 0.0000 0.7127
Co ×2 at 0.2167 0.5000 0.8552
Co ×2 at 0.3577 0.5000 0.4297
O ×2 at 0.4935 0.0000 0.7659
O ×2 at 0.1439 0.5000 0.3269
O ×2 at 0.2869 0.5000 0.9168
O ×2 at 0.0616 0.0000 0.0267
O ×2 at 0.2182 0.0000 0.6370
O ×2 at 0.3546 0.0000 0.1982
O ×2 at 0.4234 0.5000 0.4841
O ×2 at 0.1518 0.5000 0.8155
O ×2 at 0.2898 0.5000 0.3738
O ×2 at 0.4292 0.5000 0.9403
O ×2 at 0.2220 0.0000 0.0938
O ×2 at 0.3599 0.0000 0.6555
O ×2 at 0.4968 0.0000 0.2226
O ×2 at 0.0725 0.0000 0.5453
Volume 115.5 Å³ per formula unit, formation energy -2527 kJ/mol

---

TlLuW2O8
Space group C2/c (No. 15), 48 atoms in the conventional cell
Cell: a = 10.587 Å, b = 10.308 Å, c = 7.446 Å, β = 130.60 °
Lu ×4 at 0.5000 0.2715 0.7500
Tl ×4 at 0.5000 0.7060 0.7500
W ×8 at 0.3025 0.0017 0.7671
O ×8 at 0.3100 0.9260 0.5571
O ×8 at 0.7770 0.1587 0.8781
O ×8 at 0.5230 0.1093 0.9679
O ×8 at 0.1265 0.9167 0.6906
Volume 154.3 Å³ per formula unit, formation energy -2914 kJ/mol

* * *

Relaxed crystal structure (±4 kJ/mol per atom)

### ThSiS
Space group I4/mmm (No. 139), 12 atoms in the conventional cell
Cell: a = 3.877 Å, c = 17.097 Å
Th ×4 at 0.5000 0.5000 0.3627; neighbours 5 S at 2.88–2.96 Å, 4 Si at 3.04 Å
Si ×4 at 0.5000 0.0000 0.0000; neighbours 4 Th at 3.04 Å
S ×4 at 0.5000 0.5000 0.1893; neighbours 5 Th at 2.88–2.96 Å
Volume 64.2 Å³ per formula unit, formation energy -441 kJ/mol